Relaxed crystal structures (computed, ±5 kJ/mol per atom)

### NbCo2Al
Space group Fm-3m (No. 225), 16 atoms in the conventional cell
Cell: a = 5.946 Å
Nb ×4 at 0.0000 0.5000 0.0000; neighbours 8 Co at 2.57 Å, 6 Al at 2.97 Å
Al ×4 at 0.5000 0.0000 0.5000; neighbours 8 Co at 2.57 Å, 6 Nb at 2.97 Å
Co ×8 at 0.7500 0.7500 0.7500; neighbours 4 Nb at 2.57 Å, 4 Al at 2.57 Å, 6 Co at 2.97 Å
Volume 52.5 Å³ per formula unit, formation energy -171 kJ/mol

### MgV2O2F6
Space group P1 (No. 1), 11 atoms in the conventional cell
Cell: a = 5.013 Å, b = 5.567 Å, c = 5.664 Å, α = 61.19 °, β = 89.89 °, γ = 87.35 °
Mg ×1 at 0.2432 0.9125 0.6333; neighbours 5 F at 1.91–2.15 Å, 1 O at 2.19 Å
V ×1 at 0.2124 0.6300 0.3220; neighbours 2 O at 1.61–2.15 Å, 4 F at 1.86–2.10 Å
V ×1 at 0.7342 0.3877 0.6642; neighbours 2 O at 1.66–2.15 Å, 4 F at 1.76–2.09 Å
O ×1 at 0.9287 0.5258 0.2845; neighbours 2 V at 1.61–2.15 Å
O ×1 at 0.5426 0.6756 0.5372; neighbours 2 V at 1.66–2.15 Å, 1 Mg at 2.19 Å
F ×1 at 0.1430 0.9853 0.2689; neighbours 1 V at 1.87 Å, 1 Mg at 1.96 Å
F ×1 at 0.4214 0.2623 0.5142; neighbours 1 Mg at 1.98 Å, 2 V at 2.03–2.09 Å
F ×1 at 0.9205 0.0558 0.7085; neighbours 1 Mg at 1.91 Å, 1 V at 1.93 Å
F ×1 at 0.0672 0.5393 0.7025; neighbours 2 V at 1.96–2.10 Å, 1 Mg at 2.15 Å
F ×1 at 0.6438 0.2153 0.0044; neighbours 1 V at 1.76 Å
F ×1 at 0.3806 0.7373 0.9959; neighbours 1 V at 1.86 Å, 1 Mg at 1.91 Å
Volume 138.3 Å³ per formula unit, formation energy -3159 kJ/mol


Relaxed crystal structures (±0.7 kcal/mol per atom)

Ba2MgCu3YO7
Space group Cm (No. 8), 28 atoms in the conventional cell
Cell: a = 28.315 Å, b = 3.782 Å, c = 3.859 Å, β = 95.46 °
Ba ×2 at 0.1439 0.5000 0.0813
Ba ×2 at 0.8887 0.5000 0.9088
Y ×2 at 0.0161 0.5000 0.9928
Mg ×2 at 0.8041 0.0000 0.4585
Cu ×2 at 0.0741 0.0000 0.5334
Cu ×2 at 0.9576 0.0000 0.4520
Cu ×2 at 0.2267 0.0000 0.6091
O ×2 at 0.7904 0.5000 0.5886
O ×2 at 0.0676 0.0000 0.0289
O ×2 at 0.9656 0.0000 0.9573
O ×2 at 0.0671 0.5000 0.5284
O ×2 at 0.9665 0.5000 0.4586
O ×2 at 0.1631 0.0000 0.6031
O ×2 at 0.8688 0.0000 0.3715
Volume 205.7 Å³ per formula unit, formation energy -721 kcal/mol

SiO2
Space group P3_221 (No. 154), 9 atoms in the conventional cell
Cell: a = 4.885 Å, c = 5.384 Å
Si ×3 at 0.0000 0.4670 0.3333
O ×6 at 0.1398 0.7275 0.5515
Volume 37.1 Å³ per formula unit, formation energy -220 kcal/mol

Ca3CoAl4O10
Space group Pca2_1 (No. 29), 72 atoms in the conventional cell
Cell: a = 16.740 Å, b = 5.114 Å, c = 10.655 Å
Ca ×4 at 0.6070 0.7881 0.3442
Ca ×4 at 0.6101 0.7888 0.9929
Ca ×4 at 0.2917 0.2298 0.1822
Al ×4 at 0.4699 0.1384 0.1688
Al ×4 at 0.6643 0.2342 0.1723
Al ×4 at 0.2481 0.7060 0.4233
Al ×4 at 0.4244 0.6374 0.0228
Co ×4 at 0.4210 0.6488 0.3214
O ×4 at 0.8346 0.5704 0.6720
O ×4 at 0.0713 0.9322 0.1715
O ×4 at 0.0561 0.4702 0.6623
O ×4 at 0.2114 0.9131 0.3036
O ×4 at 0.0055 0.5142 0.4185
O ×4 at 0.1700 0.5111 0.4832
O ×4 at 0.0723 0.9786 0.5356
O ×4 at 0.2142 0.9101 0.0432
O ×4 at 0.1814 0.4889 0.8631
O ×4 at 0.0864 0.0192 0.7956
Volume 228.0 Å³ per formula unit, formation energy -1328 kcal/mol

Cs2LaN5O17
Space group C2/c (No. 15), 100 atoms in the conventional cell
Cell: a = 18.505 Å, b = 9.099 Å, c = 10.348 Å, β = 111.58 °
Cs ×8 at 0.7431 0.1524 0.7945
La ×4 at 0.0000 0.2408 0.7500
N ×8 at 0.8356 0.3536 0.5768
N ×8 at 0.8930 0.0237 0.1530
N ×4 at 0.5000 0.9264 0.2500
O ×8 at 0.8745 0.2808 0.5226
O ×8 at 0.7728 0.4095 0.5060
O ×8 at 0.8626 0.3695 0.7077
O ×8 at 0.9431 0.0003 0.6010
O ×8 at 0.8916 0.0619 0.7493
O ×8 at 0.8458 0.1245 0.1132
O ×8 at 0.9879 0.5003 0.1392
O ×4 at 0.5000 0.7927 0.2500
O ×8 at 0.9407 0.2709 0.9627
Volume 405.0 Å³ per formula unit, formation energy -432 kcal/mol